# Crystal structures (computed, ±0.03 eV per atom)

### Li2Ti3SnP6O24
Space group R3 (No. 146), 108 atoms in the conventional cell
Cell: a = 8.528 Å, c = 20.805 Å
Li ×3 at 0.6667 0.3333 0.3286
Li ×3 at 0.6667 0.3333 0.8328
Ti ×3 at 0.6667 0.3333 0.1916
Ti ×3 at 0.6667 0.3333 0.9756
Ti ×3 at 0.6667 0.3333 0.6912
Sn ×3 at 0.6667 0.3333 0.4736
P ×9 at 0.0394 0.3716 0.9173
P ×9 at 0.9956 0.7073 0.7501
O ×9 at 0.8580 0.5142 0.0242
O ×9 at 0.0287 0.1876 0.9207
O ×9 at 0.1289 0.4724 0.8558
O ×9 at 0.8482 0.3435 0.9161
O ×9 at 0.9967 0.8099 0.8106
O ×9 at 0.1683 0.6952 0.7437
O ×9 at 0.8304 0.5181 0.7541
O ×9 at 0.8539 0.3348 0.6428
Volume 436.8 Å³ per formula unit, formation energy -97.79 eV per formula unit

### LiSn3VP6O24
Space group R3 (No. 146), 105 atoms in the conventional cell
Cell: a = 8.376 Å, c = 21.986 Å
Li ×3 at 0.6667 0.3333 0.3114
V ×3 at 0.6667 0.3333 0.1854
Sn ×3 at 0.0000 0.0000 0.1451
Sn ×3 at 0.3333 0.6667 0.0222
Sn ×3 at 0.3333 0.6667 0.3103
P ×9 at 0.9525 0.3325 0.0824
P ×9 at 0.9855 0.7030 0.2515
O ×9 at 0.8550 0.0833 0.3042
O ×9 at 0.0272 0.2025 0.0894
O ×9 at 0.1057 0.5300 0.0749
O ×9 at 0.8473 0.3329 0.1426
O ×9 at 0.9834 0.7913 0.1918
O ×9 at 0.8474 0.4946 0.2459
O ×9 at 0.1802 0.7383 0.2610
O ×9 at 0.4464 0.1882 0.0318
Volume 445.3 Å³ per formula unit, formation energy -82.15 eV per formula unit

### LiSrPO4
Space group P6_3 (No. 173), 14 atoms in the conventional cell
Cell: a = 4.983 Å, c = 8.307 Å
Sr ×2 at 0.0000 0.0000 0.9780
Li ×2 at 0.6667 0.3333 0.1750
P ×2 at 0.6667 0.3333 0.7719
O ×2 at 0.6667 0.3333 0.9563
O ×6 at 0.9433 0.3025 0.7158
Volume 89.3 Å³ per formula unit, formation energy -21.19 eV per formula unit

### LiSrVPO6
Space group P2_1/c (No. 14), 40 atoms in the conventional cell
Cell: a = 5.274 Å, b = 10.729 Å, c = 8.193 Å, β = 90.71 °
Sr ×4 at 0.3050 0.2725 0.8808
Li ×4 at 0.3075 0.9855 0.6179
V ×4 at 0.1448 0.9134 0.9169
P ×4 at 0.1863 0.6139 0.8028
O ×4 at 0.3925 0.8799 0.7964
O ×4 at 0.4150 0.6040 0.9195
O ×4 at 0.2814 0.6487 0.6323
O ×4 at 0.1771 0.0763 0.9836
O ×4 at 0.0450 0.4863 0.8032
O ×4 at 0.0025 0.2145 0.6371
Volume 115.9 Å³ per formula unit, formation energy -28.15 eV per formula unit

### LiTb2P2O8
Space group C2 (No. 5), 26 atoms in the conventional cell
Cell: a = 9.045 Å, b = 7.045 Å, c = 6.109 Å, β = 128.60 °
Li ×2 at 0.0000 0.2663 0.5000
Tb ×4 at 0.7657 0.4858 0.8902
P ×4 at 0.7609 0.0012 0.6362
O ×4 at 0.7313 0.3228 0.2069
O ×4 at 0.9266 0.0204 0.6286
O ×4 at 0.0820 0.4787 0.3275
O ×4 at 0.7491 0.6672 0.2124
Volume 152.1 Å³ per formula unit, formation energy -39.20 eV per formula unit

### LiTi2P3O12
Space group P1 (No. 1), 72 atoms in the conventional cell
Cell: a = 8.462 Å, b = 8.554 Å, c = 11.809 Å, α = 89.94 °, β = 89.46 °, γ = 89.86 °
Li: neighbours 4 O at 1.89–2.09 Å
Ti: neighbours 6 O at 1.84–2.09 Å
P: neighbours 4 O at 1.50–1.55 Å
O: neighbours 1 P at 1.50–1.55 Å, 0 to 1 Li at 1.89–2.09 Å, 1 Ti at 1.84–2.09 Å
Volume 213.7 Å³ per formula unit, formation energy -50.76 eV per formula unit

### LiTi2P3O12
Space group R-3c (No. 167), 108 atoms in the conventional cell
Cell: a = 8.499 Å, c = 20.645 Å
Li ×6 at 0.6667 0.3333 0.3333
Ti ×12 at 0.0000 0.0000 0.8587
P ×18 at 0.3333 0.3748 0.4167
O ×36 at 0.8124 0.0001 0.8103
O ×36 at 0.8128 0.9769 0.4206
Volume 215.2 Å³ per formula unit, formation energy -50.90 eV per formula unit

### LiTiP4O12
Space group P2_1/c (No. 14), 72 atoms in the conventional cell
Cell: a = 7.436 Å, b = 12.875 Å, c = 11.550 Å, β = 130.02 °
Li ×4 at 0.0647 0.2293 0.5575
Ti ×4 at 0.5191 0.2997 0.9584
P ×4 at 0.1305 0.5983 0.7079
P ×4 at 0.6271 0.1329 0.2198
P ×4 at 0.5324 0.9165 0.2095
P ×4 at 0.9065 0.8932 0.7160
O ×4 at 0.1042 0.8720 0.7071
O ×4 at 0.7691 0.8939 0.3493
O ×4 at 0.6401 0.4437 0.2592
O ×4 at 0.1430 0.3012 0.7294
O ×4 at 0.9883 0.6631 0.5724
O ×4 at 0.6331 0.1407 0.3506
O ×4 at 0.1982 0.6379 0.8532
O ×4 at 0.6789 0.9170 0.5612
O ×4 at 0.9969 0.4897 0.6747
O ×4 at 0.5259 0.0247 0.1379
O ×4 at 0.5025 0.2166 0.1050
O ×4 at 0.5853 0.3395 0.4184
Volume 211.7 Å³ per formula unit, formation energy -45.84 eV per formula unit

# Crystal structures (±0.03 eV/atom)

### LiTiP2O7
Space group C2/c (No. 15), 88 atoms in the conventional cell
Cell: a = 9.670 Å, b = 8.137 Å, c = 13.235 Å, β = 110.50 °
Li ×8 at 0.8744 0.8882 0.8504
Ti ×8 at 0.6366 0.2338 0.1417
P ×8 at 0.6700 0.4228 0.3648
P ×8 at 0.3736 0.0435 0.5736
O ×8 at 0.5237 0.4126 0.3823
O ×8 at 0.2620 0.0745 0.6287
O ×8 at 0.6823 0.5854 0.3123
O ×8 at 0.4921 0.9505 0.8561
O ×8 at 0.7039 0.2766 0.3063
O ×8 at 0.7963 0.4144 0.4796
O ×8 at 0.5880 0.1959 0.9763
Volume 121.9 Å³ per formula unit, formation energy -2.758 eV/atom

### Li3TiP2O8
Space group C2/c (No. 15), 56 atoms in the conventional cell
Cell: a = 9.085 Å, b = 4.576 Å, c = 13.587 Å, β = 99.00 °
Li ×8 at 0.1706 0.5320 0.1635
Li ×4 at 0.5000 0.5460 0.2500
Ti ×4 at 0.5000 0.5000 0.0000
P ×8 at 0.1554 0.5224 0.3824
O ×8 at 0.0334 0.7638 0.3652
O ×8 at 0.1126 0.3249 0.4643
O ×8 at 0.1606 0.3350 0.2899
O ×8 at 0.1924 0.1664 0.0872
Volume 139.5 Å³ per formula unit, formation energy -2.752 eV/atom